Crystal structures of Y2ZnHg (calculated, ±0.6 kcal/mol)

a) Fm-3m, 94.9 Å³ per formula unit, energy above the lowest 0.0 kcal/mol
   Y: 4 Hg at 3.13 Å, 4 Zn at 3.13 Å, 6 Y at 3.62 Å
   Zn: 8 Y at 3.13 Å
   Hg: 8 Y at 3.13 Å
b) Imm2, 100.6 Å³ per formula unit, energy above the lowest 21.3 kcal/mol
   Y: 3 Zn at 2.99–3.02 Å, 4 Hg at 3.15–4.02 Å, 7 Y at 3.59–3.72 Å
   Zn: 2 Hg at 2.81 Å, 6 Y at 2.99–3.02 Å
   Hg: 2 Zn at 2.81 Å, 8 Y at 3.15–4.02 Å


XYHg2 in Fm-3m (No. 225): X = La, Tb, Dy, Ho and Tm (±5 kJ/mol per atom)

- LaYHg2: a 7.542 Å, volume per formula unit 107.3 Å³, formation energy from the elements −237 kJ/mol
- TbYHg2: a 7.339 Å, volume per formula unit 98.8 Å³, formation energy from the elements −250 kJ/mol
- DyYHg2: a 7.325 Å, volume per formula unit 98.3 Å³, formation energy from the elements −253 kJ/mol
- HoYHg2: a 7.309 Å, volume per formula unit 97.6 Å³, formation energy from the elements −255 kJ/mol
- TmYHg2: a 7.285 Å, volume per formula unit 96.7 Å³, formation energy from the elements −253 kJ/mol


Crystal structures of Hg2Y2O5 (±7 meV/atom)

a) P-1, 145.0 Å³ per formula unit, relative energy 35 meV/atom; a = 3.496 Å, b = 7.368 Å, c = 11.431 Å, α = 85.3 °, β = 88.0 °, γ = 81.2 °
   Y: 6 O at 2.13–2.49 Å
   Hg: 3 to 4 O at 2.01–2.70 Å
   O: 1 to 3 Hg at 2.01–2.70 Å, 1 to 3 Y at 2.13–2.49 Å
b) Pnnm, 134.6 Å³ per formula unit, relative energy 0 meV/atom; a = 5.856 Å, b = 12.991 Å, c = 3.538 Å
   Y: 6 O at 2.24–2.38 Å
   Hg: 5 O at 2.20–2.47 Å
   O: 1 to 4 Hg at 2.20–2.47 Å, 2 to 3 Y at 2.24–2.38 Å


Relaxed crystal structures (±0.05 eV/atom)

HgY2O4
Space group Fd-3m (No. 227), 56 atoms in the conventional cell
Cell: a = 9.544 Å
Y ×16; neighbours 6 O at 2.26 Å
Hg ×8; neighbours 4 O at 2.29 Å
O ×32; neighbours 3 Y at 2.26 Å, 1 Hg at 2.29 Å
Volume 108.7 Å³ per formula unit, formation energy -2.882 eV/atom
Same arrangement of atoms: ZnAl2Se4, MgSc2Se4, MgCu2O4, CdIn2S4

Mg23Ce6P
Space group Fm-3m (No. 225), 120 atoms in the conventional cell
Cell: a = 14.459 Å
Ce ×24; neighbours 1 P at 2.89 Å, 12 Mg at 3.51–3.69 Å, 4 Ce at 4.09 Å
Mg ×32; neighbours 9 Mg at 2.95–3.25 Å, 3 Ce at 3.51 Å
Mg ×32; neighbours 10 Mg at 3.04–3.51 Å, 3 Ce at 3.58 Å
Mg ×24; neighbours 8 Mg at 2.95–3.16 Å, 4 Ce at 3.69 Å
Mg ×4; neighbours 8 Mg at 3.04 Å
P ×4; neighbours 6 Ce at 2.89 Å
Volume 755.8 Å³ per formula unit, formation energy -0.225 eV/atom

NpSeO
Space group P4/nmm (No. 129), 6 atoms in the conventional cell
Cell: a = 3.871 Å, c = 6.898 Å
Np ×2; neighbours 4 O at 2.33 Å, 6 Se at 3.01–3.83 Å
Se ×2; neighbours 6 Np at 3.01–3.83 Å
O ×2; neighbours 4 Np at 2.33 Å
Volume 51.7 Å³ per formula unit, formation energy -2.707 eV/atom
Same arrangement of atoms: ThNCl, AcClO, DyClO


XYHg2 in Fm-3m (No. 225): X = Sm, Gd, Er, Yb and Lu (±0.05 eV per atom)

compound,a (Å),energy of formation (eV per formula unit)
SmYHg2,7.400,-2.59
GdYHg2,7.362,-2.58
ErYHg2,7.298,-2.63
YbYHg2,7.356,-2.59
LuYHg2,7.255,-2.60


A2HgYX6, space group Fm-3m: volume per formula unit in Å³ (±2%)

A \ X,F,Cl,Br,I
K,,321.6,368.2,448.4
Rb,201.4,323.0,369.5,449.8
Cs,208.0,,372.1,


Crystal structures of HgY2O4 (±1.1 kcal/mol)

1) Fd-3m, 108.7 Å³ per formula unit, relative energy 18.7 kcal/mol
   Y: 6 O at 2.26 Å
   Hg: 4 O at 2.29 Å
   O: 3 Y at 2.26 Å, 1 Hg at 2.29 Å

2) C2/m, 102.2 Å³ per formula unit, relative energy 0.0 kcal/mol
   Y: 7 O at 2.23–2.47 Å
   Y: 7 O at 2.20–2.54 Å
   Hg: 4 O at 1.98–2.74 Å
   O: 4 Y at 2.34–2.54 Å, 2 Hg at 2.74 Å
   O: 1 Hg at 1.98 Å, 3 Y at 2.29–2.43 Å
   O: 1 Hg at 1.98 Å, 3 Y at 2.31–2.35 Å
   O: 4 Y at 2.20–2.31 Å


Crystal structures of ZnHg3 (±7 meV/atom)

a) C2/m, 87.4 Å³ per formula unit, energy above the lowest 14 meV/atom
   Zn: 6 Hg at 2.79 Å
   Hg: 3 Zn at 2.79 Å, 3 Hg at 2.95 Å
   Hg: 6 Hg at 2.95 Å
b) Pm-3m, 82.1 Å³ per formula unit, energy above the lowest 27 meV/atom
   Zn: 12 Hg at 3.07 Å
   Hg: 4 Zn at 3.07 Å, 8 Hg at 3.07 Å
c) P-1, 83.6 Å³ per formula unit, energy above the lowest 0 meV/atom
   Zn: 6 Hg at 2.81–2.97 Å
   Hg: 2 Zn at 2.81–2.85 Å, 6 Hg at 2.92–3.28 Å
   Hg: 6 Hg at 2.92–3.28 Å, 2 Zn at 2.97 Å


Crystal structures of Ba2ZnHg (±0.6 kcal/mol)

A) Fm-3m, 135.7 Å³ per formula unit, energy above the lowest 0.0 kcal/mol
   Ba: 4 Hg at 3.53 Å, 4 Zn at 3.53 Å, 6 Ba at 4.08 Å
   Zn: 8 Ba at 3.53 Å
   Hg: 8 Ba at 3.53 Å
B) P4/mmm, 136.2 Å³ per formula unit, energy above the lowest 0.0 kcal/mol
   Ba: 4 Hg at 3.54 Å, 4 Zn at 3.54 Å, 6 Ba at 4.08 Å
   Zn: 8 Ba at 3.54 Å
   Hg: 8 Ba at 3.54 Å


R2ZnHg in Fm-3m (No. 225): R = La, Nd, Gd, Er and Yb (±5 kJ/mol per atom)

compound: La2ZnHg, Nd2ZnHg, Gd2ZnHg, Er2ZnHg, Yb2ZnHg
a (Å): 7.618, 7.418, 7.291, 7.151, 7.325
volume per formula unit (Å³): 110.5, 102.0, 96.9, 91.4, 98.2
R–Hg distance (Å): 3.30, 3.21, 3.16, 3.10, 3.17
energy of formation (kJ/mol): -172, -183, -187, -192, -170